## K3Pr polymorphs (computed, from a machine-learned potential, ±3 kJ/mol)

a) P2_1/m, 221.3 Å³ per formula unit, relative energy 0.0 kJ/mol; a = 10.226 Å, b = 3.935 Å, c = 11.047 Å, β = 95.3 °
   K (0.077, 0.750, 0.655): 9 K at 3.94–5.04 Å, 3 Pr at 4.41–4.57 Å
   K (0.180, 0.750, 0.110): 10 K at 3.94–5.04 Å, 2 Pr at 4.46 Å
   K (0.579, 0.750, 0.184): 9 K at 3.94–4.69 Å, 3 Pr at 4.08–4.24 Å
   Pr (0.368, 0.250, 0.445): 4 Pr at 3.48–3.94 Å, 8 K at 4.08–4.57 Å

b) I4/mmm, 225.3 Å³ per formula unit, relative energy 99.6 kJ/mol; a = 5.877 Å, c = 13.048 Å
   K (0.500, 0.000, 0.750): 8 K at 4.16–4.39 Å, 4 Pr at 4.39 Å
   K (0.000, 0.000, 0.500): 4 Pr at 4.16 Å, 8 K at 4.39 Å
   Pr (0.000, 0.000, 0.000): 12 K at 4.16–4.39 Å